## Crystal structure (calculated, ±0.03 eV/atom)

### Na10Ga7TaSi6S6O48
Space group P1 (No. 1), 234 atoms in the conventional cell
Cell: a = 8.736 Å, b = 14.984 Å, c = 21.767 Å, α = 86.28 °, β = 89.10 °, γ = 89.34 °
Na: neighbours 5 to 8 O at 2.18–3.05 Å
Ta: neighbours 6 O at 1.86–2.16 Å
Ga: neighbours 4 to 6 O at 1.76–2.34 Å
Si: neighbours 4 O at 1.59–1.68 Å
S: neighbours 4 O at 1.43–1.52 Å
O: neighbours 0 to 1 Si at 1.59–1.68 Å, 0 to 1 Ga at 1.76–2.34 Å, 0 to 3 Na at 2.18–3.05 Å, 0 to 1 S at 1.43–1.52 Å, 0 to 1 Ta at 1.86–2.16 Å
Volume 947.6 Å³ per formula unit, formation energy -2.285 eV/atom